Crystal structure (calculated, from a machine-learned potential, ±3 kJ/mol per atom)

### BaCo2GdO5
Space group P4/mmm (No. 123), 9 atoms in the conventional cell
Cell: a = 3.898 Å, c = 7.469 Å
Ba ×1 at 0.0000 0.0000 0.0000
Gd ×1 at 0.0000 0.0000 0.5000
Co ×2 at 0.5000 0.5000 0.2567
O ×1 at 0.5000 0.5000 0.0000
O ×4 at 0.5000 0.0000 0.3095
Volume 113.5 Å³ per formula unit, formation energy -2060 kJ/mol

* * *

Crystal structures (±1.2 kcal/mol per atom)

### NaAlGe
Space group P4/nmm (No. 129), 6 atoms in the conventional cell, origin choice 2
Cell: a = 4.147 Å, c = 7.330 Å
Na ×2 at 0.7500 0.7500 0.6374; neighbours 5 Ge at 3.10–3.13 Å, 4 Al at 3.37 Å, 8 Na at 3.56–4.15 Å
Al ×2 at 0.2500 0.7500 0.0000; neighbours 4 Ge at 2.60 Å, 4 Al at 2.93 Å, 4 Na at 3.37 Å
Ge ×2 at 0.7500 0.7500 0.2151; neighbours 4 Al at 2.60 Å, 5 Na at 3.10–3.13 Å
Volume 63.0 Å³ per formula unit, formation energy −16 kcal/mol

### Li6CoFe3P6O24
Space group P1 (No. 1), 40 atoms in the conventional cell
Cell: a = 8.198 Å, b = 8.238 Å, c = 8.877 Å, α = 62.53 °, β = 62.86 °, γ = 60.28 °
Li ×1 at 0.2414 0.9494 0.1383; neighbours 4 O at 1.97–2.30 Å
Li ×1 at 0.8158 0.5821 0.3645; neighbours 4 O at 1.90–2.05 Å
Li ×1 at 0.5702 0.2425 0.3693; neighbours 4 O at 1.94–2.07 Å
Li ×1 at 0.1605 0.4391 0.6356; neighbours 4 O at 1.89–2.04 Å
Li ×1 at 0.7374 0.0729 0.8615; neighbours 4 O at 1.96–2.30 Å
Li ×1 at 0.4064 0.7821 0.6304; neighbours 4 O at 1.93–2.06 Å
Fe ×1 at 0.8413 0.8562 0.4580; neighbours 6 O at 1.96–2.08 Å
Fe ×1 at 0.6383 0.6546 0.0641; neighbours 6 O at 1.91–2.07 Å
Fe ×1 at 0.3396 0.3683 0.9348; neighbours 6 O at 1.90–2.06 Å
Co ×1 at 0.1376 0.1659 0.5413; neighbours 6 O at 1.94–2.07 Å
P ×1 at 0.2373 0.5503 0.2525; neighbours 4 O at 1.51–1.56 Å
P ×1 at 0.9542 0.2566 0.2486; neighbours 4 O at 1.52–1.54 Å
P ×1 at 0.5305 0.9685 0.2542; neighbours 4 O at 1.52–1.54 Å
P ×1 at 0.4449 0.0554 0.7454; neighbours 4 O at 1.52–1.54 Å
P ×1 at 0.0246 0.7666 0.7518; neighbours 4 O at 1.52–1.54 Å
P ×1 at 0.7413 0.4702 0.7476; neighbours 4 O at 1.51–1.56 Å
O ×1 at 0.6949 0.5199 0.9098; neighbours 1 P at 1.51 Å, 1 Fe at 1.91 Å
O ×1 at 0.4724 0.9105 0.9248; neighbours 1 P at 1.52 Å, 1 Li at 1.99 Å, 1 Fe at 2.03 Å
O ×1 at 0.0192 0.6775 0.3088; neighbours 1 P at 1.53 Å, 1 Li at 1.96 Å, 1 Fe at 1.99 Å
O ×1 at 0.8660 0.7371 0.9292; neighbours 1 P at 1.52 Å, 1 Fe at 1.96 Å, 1 Li at 2.30 Å
O ×1 at 0.3625 0.6604 0.2170; neighbours 1 P at 1.53 Å, 1 Li at 1.97 Å, 1 Fe at 2.03 Å
O ×1 at 0.2852 0.3596 0.4095; neighbours 1 P at 1.56 Å, 2 Li at 1.96–2.04 Å, 1 Co at 2.07 Å
O ×1 at 0.9835 0.0392 0.3103; neighbours 1 P at 1.53 Å, 1 Fe at 1.97 Å, 1 Li at 1.97 Å
O ×1 at 0.7462 0.3870 0.2324; neighbours 1 P at 1.53 Å, 1 Li at 1.94 Å, 1 Fe at 2.03 Å
O ×1 at 0.6231 0.7592 0.2434; neighbours 1 P at 1.53 Å, 1 Li at 1.90 Å, 1 Fe at 2.07 Å
O ×1 at 0.6428 0.0390 0.5982; neighbours 1 P at 1.54 Å, 1 Fe at 1.98 Å, 1 Li at 2.07 Å
O ×1 at 0.3127 0.0164 0.6970; neighbours 1 P at 1.54 Å, 1 Li at 1.96 Å, 1 Co at 1.99 Å
O ×1 at 0.0047 0.7107 0.6190; neighbours 1 P at 1.54 Å, 1 Li at 1.92 Å, 1 Fe at 1.96 Å
O ×1 at 0.9753 0.3109 0.3818; neighbours 1 P at 1.54 Å, 1 Li at 1.92 Å, 1 Co at 1.94 Å
O ×1 at 0.6628 0.0071 0.3025; neighbours 1 P at 1.53 Å, 1 Li at 1.97 Å, 1 Fe at 2.01 Å
O ×1 at 0.3324 0.9841 0.4018; neighbours 1 P at 1.54 Å, 1 Co at 1.97 Å, 1 Li at 2.06 Å
O ×1 at 0.3523 0.2642 0.7570; neighbours 1 P at 1.53 Å, 1 Li at 1.89 Å, 1 Fe at 2.06 Å
O ×1 at 0.2323 0.6370 0.7691; neighbours 1 P at 1.53 Å, 1 Li at 1.93 Å, 1 Fe at 2.02 Å
O ×1 at 0.9933 0.9845 0.6897; neighbours 1 P at 1.53 Å, 1 Li at 1.96 Å, 1 Co at 1.97 Å
O ×1 at 0.6933 0.6617 0.5910; neighbours 1 P at 1.56 Å, 2 Li at 1.97–2.05 Å, 1 Fe at 2.08 Å
O ×1 at 0.6157 0.3608 0.7828; neighbours 1 P at 1.53 Å, 1 Li at 1.97 Å, 1 Fe at 2.02 Å
O ×1 at 0.1117 0.2861 0.0709; neighbours 1 P at 1.52 Å, 1 Fe at 1.96 Å, 1 Li at 2.30 Å
O ×1 at 0.9593 0.3432 0.6914; neighbours 1 P at 1.53 Å, 1 Li at 1.94 Å, 1 Co at 1.99 Å
O ×1 at 0.5037 0.1117 0.0742; neighbours 1 P at 1.52 Å, 1 Li at 2.00 Å, 1 Fe at 2.02 Å
O ×1 at 0.2842 0.5005 0.0905; neighbours 1 P at 1.51 Å, 1 Fe at 1.90 Å
Volume 441.3 Å³ per formula unit, formation energy −2184 kcal/mol

### SrEuBiSbO6
Space group P222 (No. 16), 40 atoms in the conventional cell
Cell: a = 8.366 Å, b = 8.367 Å, c = 8.367 Å
Sr ×1 at 0.0000 0.5000 0.5000; neighbours 8 O at 2.51–3.04 Å
Sr ×1 at 0.0000 0.0000 0.0000; neighbours 8 O at 2.51–3.05 Å
Sr ×1 at 0.5000 0.5000 0.0000; neighbours 8 O at 2.51–3.04 Å
Sr ×1 at 0.5000 0.5000 0.5000; neighbours 8 O at 2.51–3.05 Å
Eu ×1 at 0.5000 0.0000 0.0000; neighbours 8 O at 2.51–3.04 Å
Eu ×1 at 0.0000 0.0000 0.5000; neighbours 8 O at 2.51–3.04 Å
Eu ×1 at 0.5000 0.0000 0.5000; neighbours 12 O at 2.95 Å
Eu ×1 at 0.0000 0.5000 0.0000; neighbours 12 O at 2.95 Å
Bi ×4 at 0.7500 0.2499 0.7501; neighbours 6 O at 2.30 Å
Sb ×4 at 0.2501 0.7498 0.2499; neighbours 6 O at 1.98 Å
O ×4 at 0.2153 0.7920 0.4805; neighbours 1 Sb at 1.98 Å, 1 Bi at 2.30 Å, 2 Eu at 2.51–2.95 Å, 1 Sr at 3.04 Å
O ×4 at 0.2926 0.9804 0.2156; neighbours 1 Sb at 1.98 Å, 1 Bi at 2.30 Å, 2 Eu at 2.51–2.95 Å, 1 Sr at 3.05 Å
O ×4 at 0.4807 0.7150 0.2923; neighbours 1 Sb at 1.98 Å, 1 Bi at 2.30 Å, 2 Sr at 2.51–3.04 Å, 1 Eu at 2.95 Å
O ×4 at 0.2851 0.7080 0.0193; neighbours 1 Sb at 1.98 Å, 1 Bi at 2.30 Å, 1 Sr at 2.51 Å, 2 Eu at 2.96–3.04 Å
O ×4 at 0.2074 0.5192 0.2843; neighbours 1 Sb at 1.98 Å, 1 Bi at 2.30 Å, 2 Sr at 2.51–3.05 Å, 1 Eu at 2.95 Å
O ×4 at 0.0195 0.7849 0.2077; neighbours 1 Sb at 1.98 Å, 1 Bi at 2.30 Å, 1 Sr at 2.51 Å, 2 Eu at 2.95–3.04 Å
Volume 146.4 Å³ per formula unit, formation energy −515 kcal/mol

### MgSn
Space group P4/mmm (No. 123), 2 atoms in the conventional cell
Cell: a = 3.301 Å, c = 4.241 Å
Mg ×1 at 0.0000 0.0000 0.0000; neighbours 8 Sn at 3.15 Å, 4 Mg at 3.30 Å
Sn ×1 at 0.5000 0.5000 0.5000; neighbours 8 Mg at 3.15 Å, 4 Sn at 3.30 Å
Volume 46.2 Å³ per formula unit, formation energy −6 kcal/mol

### Be2OsCo
Space group Fm-3m (No. 225), 16 atoms in the conventional cell
Cell: a = 5.409 Å
Be ×8 at 0.7500 0.2500 0.2500; neighbours 4 Os at 2.34 Å, 4 Co at 2.34 Å
Co ×4 at 0.5000 0.0000 0.0000; neighbours 8 Be at 2.34 Å, 6 Os at 2.70 Å
Os ×4 at 0.0000 0.0000 0.0000; neighbours 8 Be at 2.34 Å, 6 Co at 2.70 Å
Volume 39.6 Å³ per formula unit, formation energy −8 kcal/mol

### Be4N6O19
Space group P3 (No. 143), 87 atoms in the conventional cell
Cell: a = 13.469 Å, c = 6.375 Å
Be ×1 at 0.0000 0.0000 0.0033; neighbours 4 O at 1.61 Å
Be ×3 at 0.0958 0.9709 0.3351; neighbours 4 O at 1.61–1.63 Å
Be ×1 at 0.6667 0.3333 0.1750; neighbours 4 O at 1.61–1.63 Å
Be ×3 at 0.7143 0.2513 0.5060; neighbours 4 O at 1.61–1.64 Å
Be ×1 at 0.3333 0.6667 0.8559; neighbours 4 O at 1.62 Å
Be ×3 at 0.4565 0.7676 0.5236; neighbours 4 O at 1.61–1.63 Å
N ×3 at 0.0358 0.2022 0.9682; neighbours 3 O at 1.19–1.29 Å
N ×3 at 0.9509 0.7897 0.5309; neighbours 3 O at 1.19–1.28 Å
N ×3 at 0.7646 0.2163 0.1405; neighbours 3 O at 1.19–1.29 Å
N ×3 at 0.8870 0.4149 0.6930; neighbours 3 O at 1.19–1.28 Å
N ×3 at 0.5283 0.8450 0.8915; neighbours 3 O at 1.19–1.29 Å
N ×3 at 0.3705 0.8778 0.3377; neighbours 3 O at 1.19–1.28 Å
O ×1 at 0.0000 0.0000 0.2555; neighbours 4 Be at 1.61 Å
O ×1 at 0.6667 0.3333 0.4271; neighbours 4 Be at 1.61 Å
O ×1 at 0.3333 0.6667 0.6018; neighbours 4 Be at 1.61 Å
O ×3 at 0.9759 0.0973 0.9059; neighbours 1 N at 1.29 Å, 1 Be at 1.62 Å
O ×3 at 0.0833 0.2204 0.1494; neighbours 1 N at 1.28 Å, 1 Be at 1.63 Å
O ×3 at 0.0465 0.2788 0.8609; neighbours 1 N at 1.19 Å
O ×3 at 0.8715 0.7882 0.4174; neighbours 1 N at 1.28 Å, 1 Be at 1.63 Å
O ×3 at 0.0511 0.8792 0.5258; neighbours 1 N at 1.28 Å, 1 Be at 1.62 Å
O ×3 at 0.9325 0.7105 0.6391; neighbours 1 N at 1.19 Å
O ×3 at 0.7623 0.3061 0.0781; neighbours 1 N at 1.29 Å, 1 Be at 1.63 Å
O ×3 at 0.8298 0.5442 0.3140; neighbours 1 N at 1.28 Å, 1 Be at 1.64 Å
O ×3 at 0.8109 0.1774 0.0388; neighbours 1 N at 1.19 Å
O ×3 at 0.8469 0.3233 0.5837; neighbours 1 N at 1.28 Å, 1 Be at 1.63 Å
O ×3 at 0.8321 0.4701 0.6962; neighbours 1 N at 1.28 Å, 1 Be at 1.62 Å
O ×3 at 0.9733 0.4484 0.7905; neighbours 1 N at 1.19 Å
O ×3 at 0.4227 0.7916 0.9534; neighbours 1 N at 1.29 Å, 1 Be at 1.62 Å
O ×3 at 0.5508 0.8177 0.7123; neighbours 1 N at 1.28 Å, 1 Be at 1.63 Å
O ×3 at 0.6013 0.9162 0.9981; neighbours 1 N at 1.19 Å
O ×3 at 0.4538 0.8802 0.4391; neighbours 1 N at 1.28 Å, 1 Be at 1.63 Å
O ×3 at 0.2730 0.7848 0.3387; neighbours 1 N at 1.28 Å, 1 Be at 1.63 Å
O ×3 at 0.3837 0.9600 0.2442; neighbours 1 N at 1.19 Å
Volume 333.9 Å³ per formula unit, formation energy −650 kcal/mol